Crystal structures (computed, ±0.05 eV/atom)

CoSnN2
Space group Pna2_1 (No. 33), 16 atoms in the conventional cell
Cell: a = 5.826 Å, b = 6.726 Å, c = 5.445 Å
Co ×4 at 0.0821 0.8760 0.9979; neighbours 4 N at 2.04–2.05 Å
Sn ×4 at 0.0872 0.3752 0.9991; neighbours 4 N at 2.05–2.07 Å
N ×4 at 0.0832 0.3742 0.3791; neighbours 2 Co at 2.04 Å, 2 Sn at 2.06 Å
N ×4 at 0.0803 0.8756 0.3739; neighbours 2 Co at 2.04 Å, 2 Sn at 2.05 Å
Volume 53.3 Å³ per formula unit, formation energy 0.210 eV/atom

Sr3CoN3
Space group P6_3/m (No. 176), 14 atoms in the conventional cell
Cell: a = 7.608 Å, c = 5.251 Å
Sr ×6 at 0.9234 0.6357 0.2500; neighbours 5 N at 2.57–2.79 Å
Co ×2 at 0.6667 0.3333 0.7500; neighbours 3 N at 1.86 Å
N ×6 at 0.8952 0.5900 0.7500; neighbours 1 Co at 1.86 Å, 5 Sr at 2.57–2.79 Å
Volume 131.6 Å³ per formula unit, formation energy -0.551 eV/atom
Same arrangement of atoms: Sr3VN3, Ba3GaN3, Ca3RhN3, Sr3OsN3

Sr5Co2N4
Space group P4/ncc (No. 130), 44 atoms in the conventional cell, origin choice 2
Cell: a = 8.615 Å, c = 12.458 Å
Sr ×4 at 0.7500 0.7500 0.3473; neighbours 4 N at 2.80 Å
Sr ×16 at 0.1331 0.5759 0.4022; neighbours 4 N at 2.55–2.79 Å
Co ×8 at 0.0915 0.9085 0.2500; neighbours 2 N at 1.81 Å
N ×16 at 0.6408 0.0501 0.3881; neighbours 1 Co at 1.81 Å, 5 Sr at 2.55–2.80 Å
Volume 231.2 Å³ per formula unit, formation energy -0.589 eV/atom
Same arrangement of atoms: Ca5Os2N4, Ba5Fe2N4, Ca5Co2N4, Sr5Fe2N4

Sr2CoN2
Space group P-1 (No. 2), 80 atoms in the conventional cell
Cell: a = 8.202 Å, b = 11.313 Å, c = 16.771 Å, α = 89.65 °, β = 88.94 °, γ = 81.21 °
Sr ×2 at 0.1240 0.2476 0.7496; neighbours 6 N at 2.48–3.07 Å
Sr ×2 at 0.5345 0.8108 0.7785; neighbours 4 N at 2.52–2.84 Å
Sr ×2 at 0.8927 0.2365 0.6011; neighbours 4 N at 2.59–2.82 Å
Sr ×2 at 0.0916 0.7658 0.0954; neighbours 5 N at 2.55–3.38 Å
Sr ×2 at 0.6661 0.6022 0.3841; neighbours 5 N at 2.42–3.04 Å
Sr ×2 at 0.3239 0.4123 0.8774; neighbours 5 N at 2.55–3.43 Å
Sr ×2 at 0.7976 0.3297 0.2593; neighbours 3 N at 2.37–3.10 Å
Sr ×2 at 0.2906 0.9599 0.5507; neighbours 4 N at 2.57–2.64 Å
Sr ×2 at 0.7131 0.0276 0.0456; neighbours 4 N at 2.53–2.73 Å
Sr ×1 at 0.0000 0.5000 0.5000; neighbours 4 N at 2.54–2.70 Å
Sr ×1 at 0.0000 0.5000 0.0000; neighbours 4 N at 2.55–2.68 Å
Sr ×2 at 0.4530 0.9053 0.3434; neighbours 5 N at 2.48–3.18 Å
Sr ×2 at 0.5590 0.1080 0.8499; neighbours 5 N at 2.50–2.94 Å
Sr ×2 at 0.1290 0.1684 0.3627; neighbours 5 N at 2.54–2.92 Å
Sr ×2 at 0.8894 0.8286 0.8669; neighbours 5 N at 2.62–2.85 Å
Sr ×2 at 0.6835 0.5572 0.6370; neighbours 4 N at 2.49–2.86 Å
Sr ×2 at 0.3076 0.4550 0.1291; neighbours 4 N at 2.53–2.77 Å
Co ×2 at 0.8870 0.0551 0.7513; neighbours 4 N at 1.81–2.17 Å, 1 Co at 2.35 Å
Co ×2 at 0.6033 0.7836 0.5163; neighbours 3 N at 1.74–1.98 Å, 1 Co at 2.53 Å
Co ×2 at 0.4053 0.2210 0.0184; neighbours 3 N at 1.75–1.98 Å, 1 Co at 2.52 Å
Co ×2 at 0.0398 0.4970 0.2497; neighbours 3 N at 1.88–1.93 Å
Co ×2 at 0.6449 0.3209 0.4590; neighbours 2 N at 1.74–1.82 Å, 1 Co at 2.53 Å
Co ×2 at 0.3479 0.6840 0.9457; neighbours 2 N at 1.76–1.82 Å, 1 Co at 2.52 Å
Co ×2 at 0.6201 0.3079 0.7505; neighbours 2 N at 1.73–1.75 Å
Co ×2 at 0.8299 0.0212 0.2474; neighbours 2 N at 1.77 Å, 1 Co at 2.35 Å
N ×2 at 0.5881 0.7110 0.2495; neighbours 1 Co at 1.75 Å, 5 Sr at 2.48–2.79 Å
N ×2 at 0.8064 0.2140 0.7556; neighbours 2 Co at 1.73–1.82 Å, 5 Sr at 2.67–3.18 Å
N ×2 at 0.3930 0.7800 0.4605; neighbours 2 Co at 1.82–1.98 Å, 4 Sr at 2.50–3.04 Å
N ×2 at 0.6277 0.2206 0.9697; neighbours 2 Co at 1.82–1.98 Å, 4 Sr at 2.50–3.43 Å
N ×2 at 0.3948 0.0835 0.4311; neighbours 1 Co at 1.75 Å, 4 Sr at 2.48–2.64 Å
N ×2 at 0.5938 0.9104 0.9228; neighbours 1 Co at 1.78 Å, 5 Sr at 2.52–2.76 Å
N ×2 at 0.7906 0.6877 0.5220; neighbours 1 Co at 1.74 Å, 4 Sr at 2.54–2.78 Å
N ×2 at 0.2125 0.3127 0.0165; neighbours 1 Co at 1.75 Å, 5 Sr at 2.55–3.38 Å
N ×2 at 0.6223 0.3972 0.3686; neighbours 1 Co at 1.74 Å, 3 Sr at 2.37–2.49 Å
N ×2 at 0.3906 0.6223 0.8501; neighbours 1 Co at 1.76 Å, 4 Sr at 2.43–2.84 Å
N ×2 at 0.0670 0.0221 0.6625; neighbours 2 Co at 1.77–2.07 Å, 4 Sr at 2.62–3.05 Å
N ×2 at 0.9309 0.9766 0.1559; neighbours 2 Co at 1.77–2.17 Å, 4 Sr at 2.60–3.07 Å
N ×2 at 0.7288 0.9592 0.7528; neighbours 1 Co at 1.81 Å, 5 Sr at 2.52–2.65 Å
N ×2 at 0.9941 0.5772 0.3472; neighbours 1 Co at 1.88 Å, 5 Sr at 2.59–2.86 Å
N ×2 at 0.0096 0.4238 0.8484; neighbours 1 Co at 1.89 Å, 5 Sr at 2.58–2.77 Å
N ×2 at 0.8272 0.6588 0.7537; neighbours 1 Co at 1.93 Å, 6 Sr at 2.66–3.10 Å
Volume 96.1 Å³ per formula unit, formation energy -0.351 eV/atom

Sr5Co2N6
Space group C2/c (No. 15), 52 atoms in the conventional cell
Cell: a = 10.151 Å, b = 6.561 Å, c = 13.203 Å, β = 101.64 °
Sr ×8 at 0.5620 0.2358 0.4979; neighbours 7 N at 2.61–3.32 Å
Sr ×8 at 0.1590 0.9036 0.2194; neighbours 5 N at 2.49–2.60 Å
Sr ×4 at 0.5000 0.8741 0.2500; neighbours 6 N at 2.50–2.94 Å
Co ×8 at 0.7721 0.1220 0.0669; neighbours 4 N at 1.78–2.04 Å, 1 Co at 2.41 Å
N ×8 at 0.9398 0.0433 0.1275; neighbours 1 Co at 1.80 Å, 5 Sr at 2.49–2.72 Å
N ×8 at 0.6483 0.0386 0.1440; neighbours 1 Co at 1.85 Å, 5 Sr at 2.50–2.85 Å
N ×8 at 0.2845 0.9318 0.0668; neighbours 2 Co at 1.78–2.04 Å, 5 Sr at 2.60–3.32 Å
Volume 215.3 Å³ per formula unit, formation energy -0.418 eV/atom

Co2Ta4N
Space group Fd-3m (No. 227), 112 atoms in the conventional cell, origin choice 2
Cell: a = 11.533 Å
Ta ×16 at 0.5000 0.7500 0.2500; neighbours 6 Co at 2.50 Å, 12 Ta at 2.98–4.08 Å
Ta ×48 at 0.3750 0.8750 0.6887; neighbours 2 N at 2.16 Å, 4 Co at 2.73–2.98 Å, 2 Ta at 2.98 Å
Co ×32 at 0.7917 0.4583 0.4583; neighbours 9 Ta at 2.50–2.98 Å, 3 Co at 2.72 Å
N ×16 at 0.5000 0.7500 0.7500; neighbours 6 Ta at 2.16 Å
Volume 95.9 Å³ per formula unit, formation energy -0.613 eV/atom
Same arrangement of atoms: Co2Nb4N, Fe2Ti4O, Zr4Os2N, Zr4Ru2N

* * *

Crystal structures (±0.05 eV per atom)

Co2TaN3
Space group C2/c (No. 15), 48 atoms in the conventional cell
Cell: a = 5.529 Å, b = 11.063 Å, c = 7.975 Å, β = 91.49 °
Ta ×8 at 0.1936 0.0314 0.6315
Co ×8 at 0.8397 0.3040 0.8579
Co ×8 at 0.6447 0.2050 0.6125
N ×4 at 0.5000 0.0865 0.7500
N ×8 at 0.8281 0.3519 0.6072
N ×8 at 0.6486 0.4471 0.8899
N ×4 at 0.0000 0.1670 0.7500
Volume 61.0 Å³ per formula unit, formation energy −1.03 eV per formula unit

CoTaN2
Space group Pbca (No. 61), 64 atoms in the conventional cell
Cell: a = 5.883 Å, b = 10.849 Å, c = 11.075 Å
Ta ×8 at 0.6832 0.1293 0.7974
Ta ×8 at 0.8619 0.3350 0.9680
Co ×8 at 0.1389 0.9563 0.9238
Co ×8 at 0.1553 0.3726 0.7418
N ×8 at 0.1926 0.3138 0.0045
N ×8 at 0.6904 0.4783 0.8954
N ×8 at 0.9492 0.2521 0.8014
N ×8 at 0.6513 0.5812 0.6428
Volume 44.2 Å³ per formula unit, formation energy −1.77 eV per formula unit

Co4Te3N2
Space group Pnma (No. 62), 36 atoms in the conventional cell
Cell: a = 6.206 Å, b = 10.058 Å, c = 9.014 Å
Co ×4 at 0.1219 0.2500 0.9259
Co ×4 at 0.2909 0.2500 0.4284
Co ×8 at 0.2011 0.4763 0.0701
Te ×4 at 0.3880 0.2500 0.1587
Te ×8 at 0.0703 0.5756 0.3229
N ×8 at 0.0438 0.6155 0.9892
Volume 140.6 Å³ per formula unit, formation energy 1.29 eV per formula unit

CoTiN2
Space group P-3m1 (No. 164), 8 atoms in the conventional cell
Cell: a = 2.923 Å, c = 9.590 Å
Ti ×2 at 0.6667 0.3333 0.2517
Co ×1 at 0.0000 0.0000 0.0000
Co ×1 at 0.0000 0.0000 0.5000
N ×2 at 0.6667 0.3333 0.8873
N ×2 at 0.3333 0.6667 0.3727
Volume 35.5 Å³ per formula unit, formation energy −2.27 eV per formula unit